PO4 polymorphs (calculated, from a machine-learned potential, ±0.8 kcal/mol)

a) P2_1/c, 82.0 Å³ per formula unit, relative energy 49.2 kcal/mol
   P: 4 O at 1.52 Å
   O: 1 P at 1.52 Å
b) P1, 72.5 Å³ per formula unit, relative energy 0.0 kcal/mol
   P: 4 O at 1.43–1.64 Å, 1 P at 2.34–2.36 Å
   O: 0 to 2 O at 1.18–1.51 Å, 0 to 2 P at 1.43–1.64 Å


Lowest-energy products of mixtures of solids, 0 K

8 P2O5 + 33 Ni -> 6 Ni3P + 5 Ni3P2O8   -17.58 ± 0.8 eV
TbCl3 + Os: no products of lower energy found
3 IrTe2 + 4 Dy -> 3 Ir + 2 Dy2Te3   -13.60 ± 0.5 eV


QPO4 (P6_222), Q = La, Ce, Nd and Sm (±0.03 eV/atom)

compound  a (Å)  c (Å)  Q–O distance (Å)  formation energy (eV/atom)
LaPO4     7.207  6.430  2.46              -3.364
CePO4     7.137  6.395  2.43              -3.351
NdPO4     7.063  6.340  2.39              -3.334
SmPO4     6.997  6.302  2.36              -3.330